Polymorphs of Li3Fe4P8O28 (calculated, ±30 kJ/mol)

a) Pc, 489.6 Å³ per formula unit, energy above the lowest 7.7 kJ/mol; a = 11.003 Å, b = 9.604 Å, c = 9.446 Å, β = 101.2 °
   Li: 4 to 5 O at 1.77–2.41 Å
   Fe: 5 to 6 O at 1.85–2.36 Å
   P: 4 O at 1.47–1.61 Å
   O: 1 to 2 P at 1.47–1.61 Å, 0 to 2 Li at 1.77–2.41 Å, 0 to 2 Fe at 1.85–2.36 Å
b) P1, 486.6 Å³ per formula unit, energy above the lowest 0.0 kJ/mol; a = 9.412 Å, b = 9.585 Å, c = 10.967 Å, α = 89.8 °, β = 79.6 °, γ = 89.8 °
   Li: 4 to 5 O at 1.77–2.47 Å
   Fe: 6 O at 1.85–2.28 Å
   P: 4 O at 1.47–1.61 Å
   O: 1 to 2 P at 1.47–1.61 Å, 0 to 2 Li at 1.77–2.47 Å, 0 to 2 Fe at 1.85–2.28 Å
c) P1, 493.8 Å³ per formula unit, energy above the lowest 1.1 kJ/mol; a = 9.534 Å, b = 9.730 Å, c = 10.877 Å, α = 90.0 °, β = 78.2 °, γ = 89.9 °
   Li: 4 to 5 O at 1.73–2.18 Å
   Fe: 5 to 6 O at 1.89–2.25 Å
   P: 4 O at 1.46–1.62 Å
   O: 1 to 2 P at 1.46–1.62 Å, 0 to 2 Li at 1.73–2.18 Å, 0 to 2 Fe at 1.89–2.25 Å

* * *

Polymorphs of Li4FeP2O9 (±2 kcal/mol)

1) C2/m, 162.4 Å³ per formula unit, energy above the lowest 0.0 kcal/mol; a = 14.238 Å, b = 6.567 Å, c = 6.949 Å, β = 91.3 °
   Li: 5 to 6 O at 1.80–2.43 Å
   Fe: 6 O at 1.78–2.00 Å
   P: 4 O at 1.50–1.57 Å
   O: 0 to 2 Fe at 1.78–2.00 Å, 2 to 3 Li at 1.80–2.43 Å, 0 to 1 P at 1.50–1.57 Å
2) P2/c, 165.4 Å³ per formula unit, energy above the lowest 5.9 kcal/mol; a = 12.440 Å, b = 7.081 Å, c = 18.910 Å, β = 96.7 °
   Li: 3 to 6 O at 1.84–2.42 Å
   Fe: 6 O at 1.79–2.03 Å
   P: 4 O at 1.51–1.56 Å
   O: 0 to 1 P at 1.51–1.56 Å, 0 to 2 Fe at 1.79–2.03 Å, 1 to 3 Li at 1.84–2.42 Å
3) Pbca, 165.2 Å³ per formula unit, energy above the lowest 7.8 kcal/mol; a = 6.721 Å, b = 14.475 Å, c = 13.581 Å
   Li: 4 to 5 O at 1.87–2.48 Å
   Fe: 6 O at 1.74–2.41 Å
   P: 4 O at 1.51–1.58 Å
   O: 0 to 1 P at 1.51–1.58 Å, 1 to 3 Li at 1.87–2.48 Å, 0 to 2 Fe at 1.74–2.41 Å

* * *

Crystal structures (±0.03 eV per atom)

Li4Fe2P3O12
Space group P2_1/c (No. 14), 84 atoms in the conventional cell
Cell: a = 8.744 Å, b = 8.597 Å, c = 14.880 Å, β = 125.40 °
Li ×4; neighbours 4 O at 1.89–2.17 Å
Li ×4; neighbours 5 O at 2.02–2.20 Å
Li ×4; neighbours 4 O at 1.95–1.99 Å
Li ×4; neighbours 4 O at 1.85–1.98 Å
Fe ×4; neighbours 6 O at 1.95–2.42 Å
Fe ×4; neighbours 6 O at 1.89–2.11 Å
P ×4; neighbours 4 O at 1.52–1.55 Å
P ×4; neighbours 4 O at 1.49–1.56 Å
P ×4; neighbours 4 O at 1.51–1.55 Å
O ×4; neighbours 1 P at 1.54 Å, 1 Fe at 1.97 Å, 1 Li at 2.02 Å
O ×4; neighbours 1 P at 1.52 Å, 1 Li at 1.89 Å, 1 Fe at 2.07 Å
O ×4; neighbours 1 P at 1.55 Å, 2 Li at 1.95–1.99 Å, 1 Fe at 2.11 Å
O ×4; neighbours 1 P at 1.53 Å, 2 Li at 1.85–2.06 Å, 1 Fe at 2.18 Å
O ×4; neighbours 1 P at 1.55 Å, 1 Fe at 1.96 Å, 1 Li at 1.99 Å
O ×4; neighbours 1 P at 1.52 Å, 1 Li at 1.94 Å, 1 Fe at 2.04 Å
O ×4; neighbours 1 P at 1.55 Å, 2 Li at 1.99 Å, 1 Fe at 2.10 Å
O ×4; neighbours 1 P at 1.54 Å, 2 Li at 1.98–2.04 Å, 1 Fe at 2.10 Å
O ×4; neighbours 1 P at 1.49 Å, 1 Fe at 1.95 Å
O ×4; neighbours 1 P at 1.51 Å, 1 Fe at 1.89 Å
O ×4; neighbours 1 P at 1.56 Å, 2 Li at 1.99–2.07 Å, 1 Fe at 2.05 Å
O ×4; neighbours 1 P at 1.54 Å, 3 Li at 1.94–2.20 Å, 1 Fe at 2.42 Å
Volume 227.9 Å³ per formula unit, formation energy -51.02 eV per formula unit

---

LiFe2P3O11
Space group C2 (No. 5), 68 atoms in the conventional cell
Cell: a = 11.520 Å, b = 8.549 Å, c = 8.803 Å, β = 114.69 °
Li ×4; neighbours 4 O at 2.03–2.35 Å
Fe ×4; neighbours 6 O at 1.87–2.13 Å
Fe ×4; neighbours 6 O at 1.90–2.13 Å
P ×4; neighbours 4 O at 1.49–1.59 Å
P ×2; neighbours 4 O at 1.53 Å
P ×4; neighbours 4 O at 1.51–1.59 Å
P ×2; neighbours 4 O at 1.52 Å
O ×4; neighbours 1 P at 1.53 Å, 1 Fe at 1.96 Å, 1 Li at 2.05 Å
O ×4; neighbours 1 P at 1.52 Å, 1 Fe at 1.92 Å, 1 Li at 2.35 Å
O ×4; neighbours 1 P at 1.49 Å, 1 Fe at 1.97 Å
O ×4; neighbours 1 P at 1.54 Å, 2 Fe at 2.04–2.13 Å
O ×4; neighbours 1 P at 1.51 Å, 1 Fe at 1.90 Å
O ×4; neighbours 1 P at 1.53 Å, 1 Fe at 1.87 Å
O ×4; neighbours 1 P at 1.51 Å, 1 Li at 2.03 Å, 1 Fe at 2.08 Å
O ×2; neighbours 2 P at 1.59 Å
O ×4; neighbours 1 P at 1.54 Å, 2 Fe at 2.08–2.13 Å
O ×4; neighbours 1 P at 1.51 Å, 1 Li at 2.05 Å, 1 Fe at 2.10 Å
O ×4; neighbours 1 P at 1.53 Å, 1 Fe at 1.92 Å
O ×2; neighbours 2 P at 1.59 Å
Volume 196.9 Å³ per formula unit, formation energy -39.37 eV per formula unit